## Relaxed crystal structures (calculated, machine-learned potential, ±5 kJ/mol per atom)

### Mg3Si4
Space group Pm (No. 6), 14 atoms in the conventional cell
Cell: a = 7.402 Å, b = 3.555 Å, c = 10.584 Å, β = 109.94 °
Mg ×1; neighbours 4 Si at 2.70–2.92 Å, 7 Mg at 3.07–3.32 Å
Mg ×1; neighbours 6 Si at 2.78–3.10 Å, 5 Mg at 3.07–3.43 Å
Mg ×1; neighbours 5 Si at 2.62–3.05 Å, 4 Mg at 3.26–3.33 Å
Mg ×1; neighbours 6 Si at 2.83–2.95 Å, 6 Mg at 3.18–3.43 Å
Mg ×1; neighbours 5 Si at 2.72–2.99 Å, 4 Mg at 3.14–3.17 Å
Mg ×1; neighbours 5 Si at 2.78–2.90 Å, 4 Mg at 3.32 Å
Si ×1; neighbours 4 Si at 2.48–2.50 Å, 3 Mg at 2.72–3.10 Å
Si ×1; neighbours 4 Si at 2.40–2.48 Å, 1 Mg at 3.05 Å
Si ×1; neighbours 2 Si at 2.43 Å, 5 Mg at 2.79–2.92 Å
Si ×1; neighbours 2 Si at 2.43 Å, 7 Mg at 2.68–2.99 Å
Si ×1; neighbours 3 Si at 2.38–2.50 Å, 4 Mg at 2.62–2.90 Å
Si ×1; neighbours 4 Si at 2.37–2.40 Å, 1 Mg at 2.87 Å
Si ×1; neighbours 1 Si at 2.41 Å, 6 Mg at 2.63–2.91 Å
Si ×1; neighbours 2 Si at 2.37 Å, 4 Mg at 2.72–2.95 Å
Volume 130.9 Å³ per formula unit, formation energy 79 kJ/mol

### Mg5Si6
Space group P1 (No. 1), 22 atoms in the conventional cell
Cell: a = 3.971 Å, b = 7.163 Å, c = 14.393 Å, α = 85.86 °, β = 84.15 °, γ = 88.10 °
Mg ×1; neighbours 4 Si at 2.74–2.83 Å, 8 Mg at 3.09–3.35 Å
Mg ×1; neighbours 4 Si at 2.74–3.14 Å, 6 Mg at 2.89–3.36 Å
Mg ×1; neighbours 7 Si at 2.71–2.98 Å, 4 Mg at 3.24–3.42 Å
Mg ×1; neighbours 7 Si at 2.84–3.13 Å, 5 Mg at 3.03–3.37 Å
Mg ×1; neighbours 6 Si at 2.79–3.08 Å, 5 Mg at 3.19–3.47 Å
Mg ×1; neighbours 7 Si at 2.75–2.98 Å, 6 Mg at 3.24–3.47 Å
Mg ×1; neighbours 6 Si at 2.63–2.88 Å, 3 Mg at 2.89–3.03 Å
Mg ×1; neighbours 7 Si at 2.76–3.11 Å, 2 Mg at 3.10 Å
Mg ×1; neighbours 8 Si at 2.79–3.03 Å, 4 Mg at 3.09–3.34 Å
Mg ×1; neighbours 6 Si at 2.72–3.07 Å, 5 Mg at 3.23–3.34 Å
Si ×1; neighbours 1 Si at 2.41 Å, 8 Mg at 2.71–2.98 Å
Si ×1; neighbours 2 Si at 2.39–2.41 Å, 7 Mg at 2.75–3.03 Å
Si ×1; neighbours 2 Si at 2.36–2.50 Å, 7 Mg at 2.63–3.11 Å
Si ×1; neighbours 3 Si at 2.42–2.60 Å, 4 Mg at 2.74–2.94 Å
Si ×1; neighbours 3 Si at 2.42–2.60 Å, 4 Mg at 2.68–2.86 Å
Si ×1; neighbours 3 Si at 2.42–2.56 Å, 6 Mg at 2.76–3.13 Å
Si ×1; neighbours 3 Si at 2.43–2.59 Å, 6 Mg at 2.87–3.04 Å
Si ×1; neighbours 2 Si at 2.35–2.47 Å, 3 Mg at 2.75–2.81 Å
Si ×1; neighbours 2 Si at 2.40–2.47 Å, 6 Mg at 2.74–2.98 Å
Si ×1; neighbours 4 Si at 2.39–2.56 Å, 3 Mg at 2.93–3.02 Å
Si ×1; neighbours 4 Si at 2.36–2.59 Å, 4 Mg at 2.90–3.12 Å
Si ×1; neighbours 3 Si at 2.35–2.45 Å, 4 Mg at 2.65–3.14 Å
Volume 203.0 Å³ per formula unit, formation energy 113 kJ/mol